Crystal structures (calculated, ±0.03 eV per atom)

K2LiAlF6
Space group I4/mmm (No. 139), 20 atoms in the conventional cell
Cell: a = 5.488 Å, c = 7.799 Å
K ×4 at 0.5000 0.0000 0.2500
Li ×2 at 0.5000 0.5000 0.0000
Al ×2 at 0.5000 0.5000 0.5000
F ×4 at 0.5000 0.5000 0.2679
F ×8 at 0.2331 0.2331 0.0000
Volume 117.4 Å³ per formula unit, formation energy -35.28 eV per formula unit
Same arrangement of atoms: Cs2RbPdF6, RbK2PdF6, Rb2AgMnF6, K2NaRuF6

K2LiAlF6
Space group P-3m1 (No. 164), 30 atoms in the conventional cell
Cell: a = 5.539 Å, c = 13.564 Å
K ×2 at 0.6667 0.3333 0.4117
K ×2 at 0.0000 0.0000 0.7478
K ×2 at 0.6667 0.3333 0.1051
Li ×2 at 0.6667 0.3333 0.8569
Li ×1 at 0.0000 0.0000 0.5000
Al ×2 at 0.3333 0.6667 0.3386
Al ×1 at 0.0000 0.0000 0.0000
F ×6 at 0.3090 0.1545 0.9237
F ×6 at 0.4825 0.5175 0.2573
F ×6 at 0.1784 0.3568 0.4134
Volume 120.1 Å³ per formula unit, formation energy -35.25 eV per formula unit
Same arrangement of atoms: Ba2InRuO6, Ba2NiOsO6

KLiAl2Si4O10F2
Space group C2/m (No. 12), 40 atoms in the conventional cell
Cell: a = 5.211 Å, b = 8.965 Å, c = 13.500 Å, β = 97.52 °
K ×2 at 0.5000 0.5000 0.0000
Li ×2 at 0.5000 0.0000 0.5000
Al ×4 at 0.5000 0.3284 0.5000
Si ×8 at 0.6137 0.1702 0.2979
O ×8 at 0.3771 0.7220 0.2587
O ×8 at 0.6625 0.1844 0.4234
O ×4 at 0.5458 0.0000 0.2698
F ×4 at 0.1210 0.0000 0.4342
Volume 312.6 Å³ per formula unit, formation energy -57.73 eV per formula unit